## Relaxed crystal structures (computed, ±0.03 eV per atom)

CuSeS
Space group P2_13 (No. 198), 12 atoms in the conventional cell
Cell: a = 5.924 Å
Cu ×4 at 0.0119 0.9881 0.4881; neighbours 3 S at 2.44 Å, 3 Se at 2.56 Å
Se ×4 at 0.3914 0.6086 0.1086; neighbours 1 S at 2.18 Å, 3 Cu at 2.56 Å
S ×4 at 0.6036 0.3964 0.8964; neighbours 1 Se at 2.18 Å, 3 Cu at 2.44 Å
Volume 52.0 Å³ per formula unit, formation energy -0.49 eV per formula unit

EuY2O4
Space group Pnma (No. 62), 28 atoms in the conventional cell
Cell: a = 9.992 Å, b = 3.396 Å, c = 11.871 Å
Eu ×4 at 0.7476 0.7500 0.6492; neighbours 8 O at 2.59–2.88 Å
Y ×4 at 0.5779 0.7500 0.8880; neighbours 6 O at 2.24–2.32 Å
Y ×4 at 0.5767 0.7500 0.3891; neighbours 6 O at 2.20–2.35 Å
O ×4 at 0.5129 0.2500 0.2841; neighbours 3 Y at 2.20–2.24 Å, 2 Eu at 2.72–2.88 Å
O ×4 at 0.5753 0.7500 0.0778; neighbours 3 Y at 2.25–2.32 Å, 2 Eu at 2.59 Å
O ×4 at 0.6271 0.2500 0.5192; neighbours 3 Y at 2.31–2.35 Å, 2 Eu at 2.59 Å
O ×4 at 0.7118 0.2500 0.8245; neighbours 3 Y at 2.25–2.29 Å, 2 Eu at 2.71 Å
Volume 100.7 Å³ per formula unit, formation energy -26.14 eV per formula unit

Cu3AsO7
Space group P1 (No. 1), 11 atoms in the conventional cell
Cell: a = 5.270 Å, b = 5.293 Å, c = 5.537 Å, α = 118.50 °, β = 90.31 °, γ = 92.26 °
Cu ×1 at 0.9497 0.3436 0.6120; neighbours 5 O at 1.83–2.18 Å
Cu ×1 at 0.4441 0.3690 0.3835; neighbours 5 O at 1.81–2.44 Å
Cu ×1 at 0.4431 0.3625 0.8818; neighbours 5 O at 1.81–2.46 Å
As ×1 at 0.9668 0.9973 0.9799; neighbours 4 O at 1.64–1.76 Å
O ×1 at 0.8110 0.0699 0.2684; neighbours 1 As at 1.68 Å, 2 Cu at 1.88–2.44 Å
O ×1 at 0.8048 0.0482 0.7546; neighbours 1 As at 1.64 Å, 2 Cu at 2.18–2.46 Å
O ×1 at 0.2618 0.1864 0.5446; neighbours 3 Cu at 1.83–1.88 Å
O ×1 at 0.2280 0.2487 0.0833; neighbours 1 As at 1.76 Å, 2 Cu at 1.84–1.87 Å
O ×1 at 0.6450 0.5166 0.7025; neighbours 3 Cu at 1.83–1.87 Å
O ×1 at 0.6051 0.5473 0.2155; neighbours 2 Cu at 1.81 Å
O ×1 at 0.1164 0.6827 0.8640; neighbours 1 As at 1.70 Å, 1 Cu at 1.85 Å
Volume 135.6 Å³ per formula unit, formation energy -7.90 eV per formula unit

Mn12O7F17
Space group P1 (No. 1), 36 atoms in the conventional cell
Cell: a = 4.685 Å, b = 5.596 Å, c = 15.662 Å, α = 89.81 °, β = 89.71 °, γ = 85.86 °
Mn ×1 at 0.9940 0.1512 0.4150; neighbours 2 O at 1.88–1.90 Å, 4 F at 1.97–2.17 Å
Mn ×1 at 0.0163 0.8241 0.2380; neighbours 5 F at 2.01–2.19 Å, 1 O at 2.10 Å
Mn ×1 at 0.0080 0.1547 0.0778; neighbours 2 O at 1.90–1.94 Å, 4 F at 1.98–2.11 Å
Mn ×1 at 0.0631 0.1618 0.7498; neighbours 3 O at 1.77–2.19 Å, 3 F at 2.01–2.52 Å
Mn ×1 at 0.0144 0.8318 0.5796; neighbours 4 F at 2.02–2.25 Å, 2 O at 2.06–2.14 Å
Mn ×1 at 0.0278 0.8418 0.9076; neighbours 5 F at 2.00–2.21 Å, 1 O at 2.03 Å
Mn ×1 at 0.4735 0.3039 0.5885; neighbours 1 O at 1.99 Å, 5 F at 2.01–2.29 Å
Mn ×1 at 0.5201 0.3558 0.9188; neighbours 2 O at 1.87–1.98 Å, 4 F at 1.98–2.04 Å
Mn ×1 at 0.5194 0.3207 0.2609; neighbours 5 F at 2.02–2.26 Å, 1 O at 2.08 Å
Mn ×1 at 0.5036 0.6542 0.0822; neighbours 2 O at 1.88–1.96 Å, 4 F at 1.93–2.17 Å
Mn ×1 at 0.5000 0.6561 0.4194; neighbours 2 O at 1.88–1.91 Å, 4 F at 1.97–2.16 Å
Mn ×1 at 0.4906 0.6532 0.7560; neighbours 2 O at 1.83–1.92 Å, 4 F at 1.91–2.12 Å
O ×1 at 0.1950 0.1009 0.6451; neighbours 3 Mn at 1.77–2.06 Å
O ×1 at 0.2416 0.8960 0.1252; neighbours 3 Mn at 1.88–2.10 Å
O ×1 at 0.2277 0.8913 0.4611; neighbours 3 Mn at 1.88–2.14 Å
O ×1 at 0.2626 0.9015 0.8016; neighbours 3 Mn at 1.83–2.03 Å
O ×1 at 0.3047 0.4159 0.8202; neighbours 3 Mn at 1.87–2.19 Å
O ×1 at 0.7260 0.3851 0.0283; neighbours 3 Mn at 1.94–1.98 Å
O ×1 at 0.7339 0.3945 0.3726; neighbours 3 Mn at 1.88–2.08 Å
F ×1 at 0.1929 0.1208 0.3032; neighbours 3 Mn at 1.98–2.17 Å
F ×1 at 0.2380 0.1346 0.9708; neighbours 3 Mn at 1.99–2.21 Å
F ×1 at 0.2469 0.3955 0.1442; neighbours 3 Mn at 2.09–2.26 Å
F ×1 at 0.2771 0.6159 0.3134; neighbours 3 Mn at 1.99–2.10 Å
F ×1 at 0.2398 0.3918 0.4748; neighbours 3 Mn at 2.06–2.16 Å
F ×1 at 0.2533 0.5866 0.6490; neighbours 3 Mn at 2.02–2.07 Å
F ×1 at 0.2746 0.6152 0.9815; neighbours 3 Mn at 1.93–2.04 Å
F ×1 at 0.7061 0.6131 0.1902; neighbours 3 Mn at 1.95–2.20 Å
F ×1 at 0.6899 0.6156 0.5309; neighbours 3 Mn at 1.97–2.26 Å
F ×1 at 0.7386 0.6201 0.8687; neighbours 3 Mn at 2.00–2.12 Å
F ×1 at 0.7430 0.3852 0.7050; neighbours 3 Mn at 2.01–2.29 Å
F ×1 at 0.7697 0.1127 0.1808; neighbours 3 Mn at 1.98–2.12 Å
F ×1 at 0.7579 0.1054 0.5169; neighbours 3 Mn at 1.97–2.12 Å
F ×1 at 0.7429 0.8971 0.3499; neighbours 3 Mn at 2.12–2.19 Å
F ×1 at 0.7685 0.8928 0.0204; neighbours 3 Mn at 2.11–2.15 Å
F ×1 at 0.8037 0.1444 0.8552; neighbours 3 Mn at 1.98–2.09 Å
F ×1 at 0.7345 0.8587 0.6972; neighbours 3 Mn at 1.91–2.52 Å
Volume 409.5 Å³ per formula unit, formation energy -91.61 eV per formula unit